Crystal structure (calculated, ±3 kJ/mol per atom)

### Li5Mn3O8
Space group P-1 (No. 2), 16 atoms in the conventional cell
Cell: a = 2.872 Å, b = 6.334 Å, c = 7.673 Å, α = 89.72 °, β = 81.69 °, γ = 77.37 °
Li ×2 at 0.3096 0.6173 0.8559
Li ×2 at 0.2277 0.1407 0.3729
Li ×1 at 0.5000 0.5000 0.5000
Mn ×2 at 0.9725 0.7433 0.2610
Mn ×1 at 0.5000 0.0000 0.0000
O ×2 at 0.8384 0.0527 0.1832
O ×2 at 0.3787 0.8098 0.4173
O ×2 at 0.9077 0.5382 0.6942
O ×2 at 0.4370 0.2946 0.9138
Volume 134.7 Å³ per formula unit, formation energy -3334 kJ/mol